# Crystal structures (computed, ±5 kJ/mol per atom)

### CeSe2
Space group P1 (No. 1), 48 atoms in the conventional cell
Cell: a = 8.558 Å, b = 11.010 Å, c = 15.692 Å, α = 82.65 °, β = 79.34 °, γ = 73.78 °
Ce ×1 at 0.4937 0.9201 0.6386; neighbours 8 Se at 2.83–3.98 Å
Ce ×1 at 0.8370 0.5312 0.6269; neighbours 7 Se at 2.84–3.17 Å
Ce ×1 at 0.2691 0.2183 0.8522; neighbours 9 Se at 2.89–4.02 Å
Ce ×1 at 0.7474 0.8700 0.8699; neighbours 7 Se at 2.92–3.18 Å
Ce ×1 at 0.3640 0.4901 0.6202; neighbours 7 Se at 2.87–3.39 Å
Ce ×1 at 0.0268 0.8835 0.5807; neighbours 7 Se at 2.88–3.16 Å
Ce ×1 at 0.3156 0.6943 0.9006; neighbours 9 Se at 2.89–3.98 Å
Ce ×1 at 0.7160 0.3644 0.8914; neighbours 9 Se at 2.91–3.70 Å
Ce ×1 at 0.5272 0.1134 0.3614; neighbours 7 Se at 2.89–3.31 Å
Ce ×1 at 0.1576 0.4724 0.3790; neighbours 6 Se at 2.89–3.01 Å
Ce ×1 at 0.2163 0.4236 0.1044; neighbours 8 Se at 2.85–3.99 Å
Ce ×1 at 0.6945 0.5566 0.1001; neighbours 8 Se at 2.88–3.74 Å
Ce ×1 at 0.6332 0.5283 0.3778; neighbours 7 Se at 2.90–3.16 Å
Ce ×1 at 0.0014 0.1460 0.3817; neighbours 7 Se at 2.83–3.16 Å
Ce ×1 at 0.0133 0.7928 0.1833; neighbours 7 Se at 2.84–3.46 Å
Ce ×1 at 0.8767 0.1553 0.1270; neighbours 8 Se at 2.78–3.29 Å
Se ×1 at 0.0980 0.6337 0.5216; neighbours 4 Ce at 2.88–2.96 Å
Se ×1 at 0.2340 0.0859 0.5250; neighbours 1 Se at 2.43 Å, 4 Ce at 3.13–3.29 Å
Se ×1 at 0.9515 0.7174 0.0112; neighbours 5 Ce at 3.10–3.70 Å
Se ×1 at 0.2622 0.0797 0.0306; neighbours 1 Se at 2.35 Å, 3 Ce at 3.01–3.99 Å
Se ×1 at 0.2800 0.9241 0.4243; neighbours 1 Se at 2.43 Å, 3 Ce at 3.00–3.31 Å
Se ×1 at 0.5612 0.6737 0.5317; neighbours 4 Ce at 2.94–3.23 Å
Se ×1 at 0.8433 0.0739 0.9620; neighbours 1 Se at 2.45 Å, 3 Ce at 2.93–3.20 Å
Se ×1 at 0.1034 0.9468 0.0077; neighbours 2 Se at 2.35–2.45 Å, 4 Ce at 3.13–4.02 Å
Se ×1 at 0.6509 0.1546 0.7993; neighbours 1 Se at 2.39 Å, 3 Ce at 3.10–3.12 Å
Se ×1 at 0.4128 0.9363 0.8285; neighbours 4 Ce at 2.92–3.05 Å
Se ×1 at 0.7883 0.7756 0.6985; neighbours 4 Ce at 2.83–2.94 Å
Se ×1 at 0.5499 0.5177 0.7481; neighbours 4 Ce at 2.84–3.28 Å
Se ×1 at 0.9356 0.5534 0.2425; neighbours 5 Ce at 2.89–3.30 Å
Se ×1 at 0.9720 0.3609 0.0125; neighbours 5 Ce at 2.91–3.42 Å
Se ×1 at 0.4385 0.3466 0.4675; neighbours 4 Ce at 2.91–3.08 Å
Se ×1 at 0.2600 0.2600 0.2719; neighbours 4 Ce at 2.89–3.01 Å
Se ×1 at 0.6595 0.6302 0.9203; neighbours 4 Ce at 2.88–2.92 Å
Se ×1 at 0.3478 0.4195 0.9240; neighbours 4 Ce at 2.85–3.00 Å
Se ×1 at 0.5000 0.2013 0.6798; neighbours 1 Se at 2.39 Å, 3 Ce at 3.03–3.26 Å
Se ×1 at 0.7565 0.0062 0.4863; neighbours 4 Ce at 2.89–3.21 Å
Se ×1 at 0.5804 0.3288 0.0822; neighbours 4 Ce at 2.86–3.02 Å
Se ×1 at 0.3296 0.6535 0.0930; neighbours 4 Ce at 2.92–3.02 Å
Se ×1 at 0.8927 0.3752 0.4802; neighbours 4 Ce at 2.90–2.98 Å
Se ×1 at 0.7397 0.2932 0.2776; neighbours 5 Ce at 2.86–3.74 Å
Se ×1 at 0.0023 0.2821 0.7369; neighbours 1 Se at 2.39 Å, 3 Ce at 3.05–3.17 Å
Se ×1 at 0.2404 0.7668 0.7165; neighbours 1 Se at 2.40 Å, 4 Ce at 2.99–3.39 Å
Se ×1 at 0.0311 0.9562 0.7555; neighbours 1 Se at 2.40 Å, 4 Ce at 2.96–3.98 Å
Se ×1 at 0.0718 0.4685 0.7635; neighbours 1 Se at 2.39 Å, 4 Ce at 3.08–3.70 Å
Se ×1 at 0.2931 0.6975 0.3275; neighbours 1 Se at 2.36 Å, 3 Ce at 2.98–3.46 Å
Se ×1 at 0.6901 0.9870 0.2005; neighbours 3 Ce at 2.78–2.98 Å
Se ×1 at 0.5388 0.7302 0.2441; neighbours 1 Se at 2.36 Å, 2 Ce at 2.90–3.02 Å
Se ×1 at 0.0946 0.0030 0.2341; neighbours 3 Ce at 2.79–2.84 Å
Volume 86.9 Å³ per formula unit, formation energy -500 kJ/mol

---

### Rb3Sb
Space group P6_3/mmc (No. 194), 8 atoms in the conventional cell
Cell: a = 6.276 Å, c = 11.096 Å
Rb ×2 at 0.0000 0.0000 0.2500; neighbours 3 Sb at 3.62 Å, 12 Rb at 4.07–5.17 Å
Rb ×4 at 0.3333 0.6667 0.5828; neighbours 4 Sb at 3.69–4.07 Å, 10 Rb at 3.71–5.17 Å
Sb ×2 at 0.3333 0.6667 0.2500; neighbours 11 Rb at 3.62–4.07 Å
Volume 189.2 Å³ per formula unit, formation energy -178 kJ/mol

---

### Mg6CoMnO8
Space group P4/mmm (No. 123), 16 atoms in the conventional cell
Cell: a = 4.226 Å, c = 8.464 Å
Mg ×1 at 0.0000 0.0000 0.5000; neighbours 6 O at 2.06–2.11 Å
Mg ×1 at 0.5000 0.5000 0.5000; neighbours 6 O at 2.09–2.11 Å
Mg ×4 at 0.0000 0.5000 0.2524; neighbours 6 O at 2.10–2.14 Å
Mn ×1 at 0.0000 0.0000 0.0000; neighbours 6 O at 2.11–2.17 Å
Co ×1 at 0.5000 0.5000 0.0000; neighbours 6 O at 2.11–2.14 Å
O ×2 at 0.0000 0.0000 0.2569; neighbours 5 Mg at 2.06–2.11 Å, 1 Mn at 2.17 Å
O ×2 at 0.5000 0.5000 0.2528; neighbours 5 Mg at 2.09–2.11 Å, 1 Co at 2.14 Å
O ×2 at 0.0000 0.5000 0.0000; neighbours 2 Co at 2.11 Å, 2 Mn at 2.11 Å, 2 Mg at 2.14 Å
O ×2 at 0.0000 0.5000 0.5000; neighbours 6 Mg at 2.10–2.11 Å
Volume 151.2 Å³ per formula unit, formation energy -4232 kJ/mol

---

### Er4Co3Ga16
Space group P4/mmm (No. 123), 23 atoms in the conventional cell
Cell: a = 5.950 Å, c = 10.913 Å
Er ×4 at 0.0000 0.5000 0.1935; neighbours 12 Ga at 2.95–2.99 Å, 3 Co at 3.34–3.65 Å, 5 Er at 4.21–4.22 Å
Ga ×2 at 0.0000 0.0000 0.2187; neighbours 1 Co at 2.39 Å, 4 Ga at 2.77 Å, 4 Er at 2.99 Å
Ga ×2 at 0.5000 0.5000 0.1972; neighbours 8 Ga at 2.84–2.92 Å, 4 Er at 2.98 Å
Ga ×4 at 0.2802 0.2802 0.0000; neighbours 1 Co at 2.36 Å, 4 Ga at 2.62–2.84 Å, 4 Er at 2.99 Å
Ga ×8 at 0.2503 0.2503 0.3829; neighbours 2 Co at 2.46 Å, 7 Ga at 2.55–2.98 Å, 2 Er at 2.95 Å
Co ×2 at 0.0000 0.5000 0.5000; neighbours 8 Ga at 2.46 Å, 2 Er at 3.34 Å
Co ×1 at 0.0000 0.0000 0.0000; neighbours 6 Ga at 2.36–2.39 Å, 8 Er at 3.65 Å
Volume 386.4 Å³ per formula unit, formation energy -1296 kJ/mol

---

### AsSBr3F6
Space group P2_1/c (No. 14), 44 atoms in the conventional cell
Cell: a = 7.870 Å, b = 9.158 Å, c = 11.953 Å, β = 97.52 °
As ×4 at 0.2936 0.7254 0.9347; neighbours 6 F at 1.72–1.74 Å
S ×4 at 0.3063 0.2947 0.7865; neighbours 3 Br at 2.15 Å
Br ×4 at 0.0821 0.2033 0.3726; neighbours 1 S at 2.16 Å
Br ×4 at 0.7584 0.5569 0.3522; neighbours 1 S at 2.15 Å
Br ×4 at 0.7079 0.9160 0.2930; neighbours 1 S at 2.15 Å
F ×4 at 0.7847 0.1009 0.0464; neighbours 1 As at 1.73 Å
F ×4 at 0.2404 0.6761 0.0662; neighbours 1 As at 1.74 Å
F ×4 at 0.6514 0.2250 0.1947; neighbours 1 As at 1.72 Å
F ×4 at 0.5074 0.2789 0.5014; neighbours 1 As at 1.72 Å
F ×4 at 0.9072 0.1735 0.6260; neighbours 1 As at 1.72 Å
F ×4 at 0.6322 0.4486 0.0828; neighbours 1 As at 1.72 Å
Volume 213.5 Å³ per formula unit, formation energy -1567 kJ/mol

---

### P2S7
Space group P2_1/c (No. 14), 36 atoms in the conventional cell
Cell: a = 6.477 Å, b = 10.721 Å, c = 12.470 Å, β = 93.44 °
P ×4 at 0.0202 0.8174 0.6000; neighbours 4 S at 1.92–2.11 Å
P ×4 at 0.3439 0.2050 0.8204; neighbours 4 S at 1.92–2.12 Å
S ×4 at 0.0778 0.7187 0.9394; neighbours 1 S at 2.06 Å, 1 P at 2.10 Å
S ×4 at 0.4042 0.2387 0.6596; neighbours 1 S at 2.06 Å, 1 P at 2.10 Å
S ×4 at 0.1521 0.3432 0.6069; neighbours 2 S at 2.06 Å
S ×4 at 0.0331 0.1458 0.8235; neighbours 2 P at 2.11 Å
S ×4 at 0.2878 0.3785 0.8948; neighbours 2 P at 2.10 Å
S ×4 at 0.2333 0.9287 0.6565; neighbours 1 P at 1.92 Å
S ×4 at 0.5530 0.0962 0.8833; neighbours 1 P at 1.92 Å
Volume 216.1 Å³ per formula unit, formation energy -151 kJ/mol

---

### Ca2TiSnO6
Space group Fm-3m (No. 225), 40 atoms in the conventional cell
Cell: a = 7.834 Å
Ca ×8 at 0.7500 0.2500 0.7500; neighbours 12 O at 2.77 Å
Ti ×4 at 0.5000 0.5000 0.0000; neighbours 6 O at 1.92 Å
Sn ×4 at 0.0000 0.0000 0.5000; neighbours 6 O at 2.00 Å
O ×24 at 0.2448 0.0000 0.0000; neighbours 1 Ti at 1.92 Å, 1 Sn at 2.00 Å, 4 Ca at 2.77 Å
Volume 120.2 Å³ per formula unit, formation energy -2816 kJ/mol

---

### ZnHCO4
Space group P6_3/m (No. 176), 42 atoms in the conventional cell
Cell: a = 10.096 Å, c = 6.172 Å
Zn ×6 at 0.5000 0.5000 0.0000; neighbours 6 O at 1.96–2.23 Å
H ×6 at 0.6618 0.4537 0.2500; neighbours 1 O at 0.97 Å
C ×6 at 0.7892 0.5921 0.7500; neighbours 3 O at 1.25–1.28 Å
O ×12 at 0.7480 0.6364 0.9179; neighbours 1 C at 1.28 Å, 1 Zn at 2.23 Å
O ×6 at 0.8567 0.5173 0.7500; neighbours 1 C at 1.25 Å, 2 Zn at 2.18 Å
O ×6 at 0.5521 0.4151 0.2500; neighbours 1 H at 0.97 Å, 2 Zn at 1.96 Å
Volume 90.8 Å³ per formula unit, formation energy -808 kJ/mol